Relaxed crystal structures (computed, machine-learned potential, ±0.05 eV per atom)

### CeAu4Zn2
Space group I4/mmm (No. 139), 14 atoms in the conventional cell
Cell: a = 6.951 Å, c = 5.288 Å
Ce ×2 at 0.5000 0.5000 0.5000; neighbours 12 Au at 2.97–3.28 Å, 8 Zn at 3.72 Å
Zn ×4 at 0.5000 0.0000 0.2500; neighbours 2 Zn at 2.64 Å, 8 Au at 2.84 Å, 4 Ce at 3.72 Å
Au ×8 at 0.8022 0.8022 0.5000; neighbours 4 Au at 2.75–2.84 Å, 4 Zn at 2.84 Å, 3 Ce at 2.97–3.28 Å
Volume 127.7 Å³ per formula unit, formation energy −3.67 eV per formula unit

### Li4Mn3Fe3W2O16
Space group P1 (No. 1), 28 atoms in the conventional cell
Cell: a = 5.787 Å, b = 5.916 Å, c = 9.705 Å, α = 90.93 °, β = 91.06 °, γ = 118.79 °
Li ×1 at 0.6622 0.3189 0.9089; neighbours 4 O at 1.96–2.02 Å
Li ×1 at 0.9988 0.9913 0.9874; neighbours 4 O at 1.81–2.04 Å
Li ×1 at 0.9857 0.9950 0.4838; neighbours 4 O at 1.81–2.12 Å
Li ×1 at 0.3206 0.6669 0.4120; neighbours 4 O at 1.92–1.98 Å
Mn ×1 at 0.8259 0.6568 0.2135; neighbours 6 O at 1.88–2.30 Å
Mn ×1 at 0.1657 0.8266 0.7138; neighbours 6 O at 1.90–2.30 Å
Mn ×1 at 0.6610 0.8248 0.7143; neighbours 6 O at 1.90–2.40 Å
Fe ×1 at 0.3424 0.1669 0.2155; neighbours 6 O at 1.94–2.20 Å
Fe ×1 at 0.8362 0.1746 0.2168; neighbours 6 O at 1.93–2.28 Å
Fe ×1 at 0.1694 0.3436 0.7151; neighbours 6 O at 1.97–2.06 Å
W ×1 at 0.6505 0.3272 0.4807; neighbours 6 O at 1.85–2.13 Å
W ×1 at 0.3266 0.6425 0.9893; neighbours 6 O at 1.81–2.19 Å
O ×1 at 0.3552 0.1992 0.5905; neighbours 1 W at 1.86 Å, 1 Fe at 2.06 Å, 1 Li at 2.12 Å, 1 Mn at 2.30 Å
O ×1 at 0.5226 0.0357 0.3667; neighbours 1 W at 1.85 Å, 1 Li at 1.98 Å, 2 Fe at 2.15–2.19 Å
O ×1 at 0.6679 0.3390 0.1146; neighbours 1 Mn at 1.88 Å, 2 Fe at 1.95 Å, 1 Li at 2.00 Å
O ×1 at 0.9993 0.9880 0.2978; neighbours 1 Li at 1.81 Å, 1 Mn at 1.88 Å, 2 Fe at 1.93 Å
O ×1 at 0.0032 0.0029 0.8008; neighbours 1 Li at 1.81 Å, 2 Mn at 1.91 Å, 1 Fe at 1.97 Å
O ×1 at 0.8533 0.2127 0.5853; neighbours 1 W at 1.90 Å, 1 Fe at 2.01 Å, 1 Li at 2.04 Å, 1 Mn at 2.40 Å
O ×1 at 0.5122 0.4897 0.3627; neighbours 1 W at 1.90 Å, 1 Li at 1.92 Å, 1 Fe at 2.17 Å, 1 Mn at 2.19 Å
O ×1 at 0.9562 0.5037 0.3516; neighbours 1 Li at 1.92 Å, 1 Mn at 1.96 Å, 1 W at 2.03 Å, 1 Fe at 2.14 Å
O ×1 at 0.1743 0.3460 0.0833; neighbours 1 W at 1.81 Å, 1 Li at 2.04 Å, 2 Fe at 2.17 Å
O ×1 at 0.8382 0.6813 0.5969; neighbours 2 Mn at 1.98 Å, 1 Li at 1.99 Å, 1 W at 2.13 Å
O ×1 at 0.0350 0.5065 0.8497; neighbours 1 W at 1.98 Å, 1 Fe at 1.99 Å, 1 Li at 1.99 Å, 1 Mn at 2.15 Å
O ×1 at 0.4756 0.5042 0.8492; neighbours 1 Li at 1.96 Å, 1 W at 1.99 Å, 1 Fe at 2.00 Å, 1 Mn at 2.15 Å
O ×1 at 0.3352 0.6739 0.6130; neighbours 2 Mn at 1.90 Å, 1 Li at 1.95 Å, 1 Fe at 2.00 Å
O ×1 at 0.1865 0.8264 0.0749; neighbours 1 W at 1.84 Å, 1 Li at 1.97 Å, 1 Fe at 2.20 Å, 1 Mn at 2.30 Å
O ×1 at 0.4797 0.9477 0.8383; neighbours 2 Mn at 1.96–1.98 Å, 1 Li at 2.02 Å, 1 W at 2.19 Å
O ×1 at 0.6602 0.8079 0.0816; neighbours 1 W at 1.89 Å, 1 Li at 1.98 Å, 1 Mn at 2.04 Å, 1 Fe at 2.28 Å
Volume 291.1 Å³ per formula unit, formation energy −57.99 eV per formula unit

### Eu2Co12P7
Space group P-6 (No. 174), 21 atoms in the conventional cell
Cell: a = 9.031 Å, c = 3.598 Å
Eu ×1 at 0.0000 0.0000 0.0000; neighbours 9 P at 2.87–3.74 Å, 12 Co at 2.97–3.18 Å, 2 Eu at 3.60 Å
Eu ×1 at 0.6667 0.3333 0.5000; neighbours 9 P at 2.85–3.73 Å, 12 Co at 2.94–3.42 Å, 2 Eu at 3.60 Å
Co ×3 at 0.7079 0.6083 0.0000; neighbours 4 P at 2.26–2.29 Å, 5 Co at 2.51–2.74 Å, 3 Eu at 2.94–3.18 Å
Co ×3 at 0.2145 0.3944 0.0000; neighbours 4 P at 2.13–2.28 Å, 7 Co at 2.51–2.69 Å, 1 Eu at 3.09 Å
Co ×3 at 0.2820 0.2334 0.5000; neighbours 4 P at 2.27–2.33 Å, 5 Co at 2.57–2.62 Å, 3 Eu at 2.97–3.12 Å
Co ×3 at 0.4613 0.5655 0.5000; neighbours 5 P at 2.24–2.54 Å, 9 Co at 2.60–3.11 Å, 1 Eu at 3.42 Å
P ×3 at 0.4450 0.3733 0.0000; neighbours 7 Co at 2.18–2.45 Å, 3 Eu at 2.85–3.74 Å
P ×3 at 0.0422 0.2659 0.5000; neighbours 7 Co at 2.24–2.33 Å, 3 Eu at 2.87–3.73 Å
P ×1 at 0.3333 0.6667 0.0000; neighbours 9 Co at 2.13–2.54 Å
Volume 254.2 Å³ per formula unit, formation energy −14.70 eV per formula unit

### ZrP4O12
Space group C2/c (No. 15), 272 atoms in the conventional cell
Cell: a = 13.464 Å, b = 28.724 Å, c = 8.630 Å, β = 90.03 °
Zr ×8 at 0.2688 0.1821 0.7503; neighbours 8 O at 2.08–2.30 Å
Zr ×4 at 0.5000 0.4323 0.7500; neighbours 8 O at 2.11–2.34 Å
Zr ×4 at 0.0000 0.4311 0.7500; neighbours 8 O at 2.11–2.31 Å
P ×8 at 0.3934 0.2608 0.5021; neighbours 4 O at 1.47–1.59 Å
P ×8 at 0.9167 0.1015 0.6339; neighbours 4 O at 1.48–1.59 Å
P ×8 at 0.8594 0.0122 0.5265; neighbours 4 O at 1.49–1.59 Å
P ×8 at 0.8903 0.2568 0.5284; neighbours 4 O at 1.48–1.59 Å
P ×8 at 0.8253 0.1525 0.1273; neighbours 4 O at 1.48–1.59 Å
P ×8 at 0.1438 0.4935 0.4900; neighbours 4 O at 1.47–1.59 Å
P ×8 at 0.1689 0.3457 0.8632; neighbours 4 O at 1.48–1.59 Å
P ×8 at 0.0740 0.4076 0.3690; neighbours 4 O at 1.48–1.58 Å
O ×4 at 0.0000 0.0852 0.7500; neighbours 2 P at 1.57 Å
O ×8 at 0.6246 0.4709 0.6344; neighbours 1 P at 1.49 Å, 1 Zr at 2.25 Å
O ×8 at 0.8772 0.4634 0.5967; neighbours 1 P at 1.47 Å, 1 Zr at 2.31 Å
O ×8 at 0.1507 0.4490 0.3806; neighbours 2 P at 1.58 Å
O ×8 at 0.7408 0.3279 0.7366; neighbours 2 P at 1.57 Å
O ×8 at 0.2682 0.3533 0.4821; neighbours 1 P at 1.48 Å, 1 Zr at 2.30 Å
O ×8 at 0.9967 0.2363 0.5599; neighbours 2 P at 1.57 Å
O ×8 at 0.8784 0.2748 0.3673; neighbours 1 P at 1.49 Å, 1 Zr at 2.17 Å
O ×8 at 0.6489 0.4445 0.3602; neighbours 2 P at 1.59 Å
O ×8 at 0.6227 0.1319 0.7890; neighbours 1 P at 1.48 Å, 1 Zr at 2.08 Å
O ×8 at 0.9581 0.1078 0.4763; neighbours 1 P at 1.48 Å, 1 Zr at 2.34 Å
O ×8 at 0.8592 0.1393 0.7095; neighbours 1 P at 1.49 Å, 1 Zr at 2.14 Å
O ×8 at 0.0693 0.0234 0.4159; neighbours 1 P at 1.49 Å, 1 Zr at 2.13 Å
O ×8 at 0.3172 0.2784 0.0785; neighbours 1 P at 1.48 Å, 1 Zr at 2.19 Å
O ×8 at 0.8978 0.1960 0.1161; neighbours 2 P at 1.59 Å
O ×8 at 0.7529 0.0083 0.0544; neighbours 2 P at 1.57 Å
O ×8 at 0.8264 0.2282 0.8696; neighbours 1 P at 1.49 Å, 1 Zr at 2.11 Å
O ×8 at 0.4236 0.0176 0.3780; neighbours 1 P at 1.49 Å, 1 Zr at 2.11 Å
O ×8 at 0.8976 0.3001 0.6425; neighbours 2 P at 1.59 Å
O ×8 at 0.3726 0.2163 0.5813; neighbours 1 P at 1.47 Å, 1 Zr at 2.25 Å
O ×8 at 0.7975 0.3549 0.4765; neighbours 1 P at 1.48 Å, 1 Zr at 2.26 Å
O ×8 at 0.6186 0.3879 0.8111; neighbours 1 P at 1.48 Å, 1 Zr at 2.11 Å
O ×8 at 0.0240 0.3991 0.5190; neighbours 1 P at 1.48 Å, 1 Zr at 2.22 Å
O ×8 at 0.6159 0.1181 0.2727; neighbours 1 P at 1.48 Å, 1 Zr at 2.11 Å
O ×4 at 0.5000 0.0696 0.7500; neighbours 2 P at 1.57 Å
Volume 208.6 Å³ per formula unit, formation energy −45.75 eV per formula unit

### Mg7W
Space group P-6m2 (No. 187), 8 atoms in the conventional cell
Cell: a = 6.170 Å, c = 4.926 Å
Mg ×3 at 0.8320 0.6639 0.5000; neighbours 10 Mg at 3.05–3.11 Å, 2 W at 3.09 Å
Mg ×3 at 0.4892 0.5108 0.0000; neighbours 10 Mg at 2.88–3.29 Å, 2 W at 2.97 Å
Mg ×1 at 0.0000 0.0000 0.0000; neighbours 12 Mg at 3.05–3.09 Å
W ×1 at 0.3333 0.6667 0.5000; neighbours 12 Mg at 2.97–3.09 Å
Volume 162.4 Å³ per formula unit, formation energy 2.48 eV per formula unit

### Sr3Sn2O7
Space group Cmcm (No. 63), 48 atoms in the conventional cell
Cell: a = 20.435 Å, b = 5.756 Å, c = 5.680 Å
Sr ×4 at 0.5000 0.2523 0.2500; neighbours 12 O at 2.52–3.23 Å
Sr ×8 at 0.6865 0.2606 0.2500; neighbours 9 O at 2.41–3.24 Å
Sn ×8 at 0.5984 0.7509 0.2500; neighbours 6 O at 2.03 Å
O ×8 at 0.5846 0.5000 0.0000; neighbours 2 Sn at 2.04 Å, 4 Sr at 2.65–2.87 Å
O ×8 at 0.8906 0.5000 0.5000; neighbours 2 Sn at 2.03 Å, 4 Sr at 2.60–3.02 Å
O ×8 at 0.6969 0.3015 0.7500; neighbours 1 Sn at 2.04 Å, 5 Sr at 2.41–3.24 Å
O ×4 at 0.0000 0.3139 0.2500; neighbours 2 Sn at 2.04 Å, 4 Sr at 2.52–3.23 Å
Volume 167.0 Å³ per formula unit, formation energy −32.34 eV per formula unit

### LuB2C
Space group P4/mbm (No. 127), 16 atoms in the conventional cell
Cell: a = 6.668 Å, c = 3.667 Å
Lu ×4 at 0.8017 0.3017 0.5000; neighbours 8 B at 2.52–2.57 Å, 6 C at 2.74–2.75 Å, 7 Lu at 3.40–3.74 Å
B ×8 at 0.9683 0.8187 0.0000; neighbours 1 C at 1.60 Å, 2 B at 1.74 Å, 4 Lu at 2.52–2.57 Å
C ×4 at 0.9163 0.5837 0.0000; neighbours 1 C at 1.58 Å, 2 B at 1.60 Å, 6 Lu at 2.74–2.75 Å
Volume 40.8 Å³ per formula unit, formation energy −1.57 eV per formula unit

### Rb3GaP2
Space group Pbca (No. 61), 96 atoms in the conventional cell
Cell: a = 9.047 Å, b = 14.561 Å, c = 24.610 Å
Rb ×8 at 0.2134 0.1857 0.3284; neighbours 5 P at 3.38–3.93 Å, 2 Ga at 3.51–3.63 Å, 7 Rb at 3.58–4.60 Å
Rb ×8 at 0.7829 0.1800 0.4276; neighbours 4 P at 3.32–3.54 Å, 2 Ga at 3.69–3.81 Å, 10 Rb at 3.81–5.49 Å
Rb ×8 at 0.8986 0.0407 0.2935; neighbours 5 P at 3.46–4.05 Å, 2 Ga at 3.51–3.55 Å, 9 Rb at 3.65–5.00 Å
Rb ×8 at 0.3604 0.0923 0.4714; neighbours 5 P at 3.32–3.96 Å, 3 Ga at 3.60–3.67 Å, 9 Rb at 3.95–5.49 Å
Rb ×8 at 0.8608 0.3329 0.2747; neighbours 5 P at 3.40–3.76 Å, 10 Rb at 3.58–4.97 Å, 2 Ga at 3.62–3.66 Å
Rb ×8 at 0.4660 0.3505 0.4148; neighbours 5 P at 3.52–3.84 Å, 1 Ga at 3.79 Å, 10 Rb at 3.81–5.32 Å
Ga ×8 at 0.5284 0.0470 0.3408; neighbours 3 P at 2.25–2.39 Å, 1 Ga at 2.98 Å, 6 Rb at 3.51–3.69 Å
Ga ×8 at 0.0509 0.3769 0.4015; neighbours 3 P at 2.23–2.38 Å, 1 Ga at 2.98 Å, 6 Rb at 3.60–3.81 Å
P ×8 at 0.1898 0.4554 0.3335; neighbours 2 Ga at 2.38 Å, 8 Rb at 3.46–4.05 Å
P ×8 at 0.0809 0.1852 0.1955; neighbours 1 Ga at 2.25 Å, 8 Rb at 3.38–3.78 Å
P ×8 at 0.6778 0.9562 0.3969; neighbours 2 Ga at 2.34–2.37 Å, 6 Rb at 3.34–3.94 Å
P ×8 at 0.1209 0.2629 0.4564; neighbours 1 Ga at 2.23 Å, 7 Rb at 3.32–3.84 Å
Volume 202.6 Å³ per formula unit, formation energy −3.05 eV per formula unit